Polymorphs of PbTa2O6 (computed, ±7 meV/atom)

a) Pbcn, 120.6 Å³ per formula unit, relative energy 33 meV/atom; a = 15.743 Å, b = 5.835 Å, c = 5.252 Å
   Ta (0.830, 0.823, 0.803): 6 O at 1.80–2.35 Å
   Pb (0.000, 0.719, 0.250): 8 O at 2.48–2.98 Å
   O (0.905, 0.606, 0.893): 1 Ta at 1.80 Å, 2 Pb at 2.48–2.53 Å
   O (0.889, 0.929, 0.505): 2 Ta at 1.93–2.03 Å, 2 Pb at 2.51–2.98 Å
   O (0.757, 0.139, 0.630): 3 Ta at 1.96–2.35 Å
b) Pnma, 119.0 Å³ per formula unit, relative energy 0 meV/atom; a = 11.020 Å, b = 7.623 Å, c = 5.665 Å
   Ta (0.357, 0.504, 0.035): 6 O at 1.90–2.12 Å
   Pb (0.465, 0.250, 0.537): 8 O at 2.53–2.75 Å
   O (0.477, 0.534, 0.784): 2 Ta at 1.95–2.12 Å, 2 Pb at 2.53–2.59 Å
   O (0.370, 0.750, 0.136): 2 Ta at 1.97 Å, 1 Pb at 2.60 Å
   O (0.354, 0.250, 0.970): 2 Ta at 1.97 Å, 1 Pb at 2.75 Å
   O (0.285, 0.047, 0.353): 2 Ta at 1.90–2.01 Å, 1 Pb at 2.72 Å

* * *

Polymorphs of PbTe (±0.3 kcal/mol)

1) Amm2, 59.4 Å³ per formula unit, energy above the lowest 9.0 kcal/mol
   Te: 8 Pb at 3.36–3.39 Å
   Pb: 8 Te at 3.36–3.39 Å
2) Fm-3m, 66.3 Å³ per formula unit, energy above the lowest 0.0 kcal/mol
   Te: 6 Pb at 3.21 Å
   Pb: 6 Te at 3.21 Å
3) Pnma, 64.8 Å³ per formula unit, energy above the lowest 1.5 kcal/mol
   Te: 5 Pb at 2.99–3.34 Å
   Pb: 5 Te at 2.99–3.34 Å
4) P6_3/mmc, 67.1 Å³ per formula unit, energy above the lowest 1.8 kcal/mol
   Te: 6 Pb at 3.23 Å
   Pb: 6 Te at 3.23 Å

* * *

Polymorphs of PbTeO3 (±0.8 kcal/mol)

1) C2/c, 86.3 Å³ per formula unit, energy above the lowest 1.4 kcal/mol; a = 26.387 Å, b = 4.601 Å, c = 17.833 Å, β = 107.0 °
   Te: 3 O at 1.86–1.89 Å
   Pb: 5 to 8 O at 2.24–3.09 Å
   O: 1 Te at 1.86–1.89 Å, 1 to 3 Pb at 2.24–3.09 Å
2) P4_1, 82.8 Å³ per formula unit, energy above the lowest 0.0 kcal/mol; a = 5.289 Å, c = 11.834 Å
   Te: 3 O at 1.87–1.88 Å
   Pb: 6 O at 2.23–2.69 Å
   O: 1 Te at 1.87–1.88 Å, 2 Pb at 2.23–2.69 Å

* * *

Polymorphs of PbThI6 (±5 kJ/mol)

1) Amm2, 298.0 Å³ per formula unit, energy above the lowest 0.0 kJ/mol; a = 9.900 Å, b = 4.360 Å, c = 13.810 Å
   Th (0.500, 0.500, 0.263): 8 I at 3.13–3.23 Å
   Pb (0.000, 0.000, 0.235): 8 I at 3.12–3.42 Å
   I (0.798, 0.500, 0.356): 1 Th at 3.22 Å, 2 Pb at 3.40 Å
   I (0.677, 0.000, 0.146): 2 Th at 3.23 Å, 1 Pb at 3.42 Å
   I (0.000, 0.500, 0.074): 2 Pb at 3.12 Å
   I (0.500, 0.000, 0.426): 2 Th at 3.13 Å
2) P-31c, 345.7 Å³ per formula unit, energy above the lowest 18.0 kJ/mol; a = 7.550 Å, c = 14.003 Å
   Th (0.333, 0.667, 0.250): 6 I at 3.05 Å
   Pb (0.000, 0.000, 0.000): 6 I at 3.19 Å
   I (0.357, 0.346, 0.127): 1 Th at 3.05 Å, 1 Pb at 3.19 Å